Crystal structures (computed, ±0.05 eV per atom)

### FeSn2V3P6O24
Space group P1 (No. 1), 36 atoms in the conventional cell
Cell: a = 8.289 Å, b = 8.310 Å, c = 8.938 Å, α = 90.24 °, β = 117.29 °, γ = 119.87 °
V ×1 at 0.7080 0.3540 0.0641; neighbours 6 O at 1.84–1.93 Å
V ×1 at 0.2956 0.1469 0.4430; neighbours 6 O at 1.96–1.99 Å
V ×1 at 0.3076 0.6573 0.9607; neighbours 6 O at 1.80–2.05 Å
Fe ×1 at 0.6893 0.8437 0.5322; neighbours 6 O at 1.91–2.15 Å
Sn ×1 at 0.9611 0.9769 0.9450; neighbours 3 O at 2.23–2.25 Å
Sn ×1 at 0.0294 0.5144 0.5459; neighbours 5 O at 2.26–2.89 Å
P ×1 at 0.2118 0.7483 0.2540; neighbours 4 O at 1.50–1.57 Å
P ×1 at 0.7903 0.0414 0.2512; neighbours 4 O at 1.50–1.57 Å
P ×1 at 0.5024 0.4639 0.2508; neighbours 4 O at 1.50–1.55 Å
P ×1 at 0.4967 0.5325 0.7513; neighbours 4 O at 1.51–1.56 Å
P ×1 at 0.2174 0.9638 0.7510; neighbours 4 O at 1.50–1.56 Å
P ×1 at 0.7872 0.2545 0.7521; neighbours 4 O at 1.50–1.55 Å
O ×1 at 0.5836 0.8766 0.0759; neighbours 1 P at 1.57 Å, 1 V at 1.81 Å
O ×1 at 0.3714 0.4985 0.0797; neighbours 1 P at 1.55 Å, 1 V at 1.83 Å
O ×1 at 0.2018 0.7084 0.0773; neighbours 1 P at 1.57 Å, 1 V at 1.80 Å
O ×1 at 0.2636 0.9507 0.2889; neighbours 1 P at 1.50 Å, 1 V at 1.96 Å
O ×1 at 0.3792 0.7243 0.4032; neighbours 1 P at 1.52 Å, 1 Fe at 1.91 Å
O ×1 at 0.9871 0.5955 0.2202; neighbours 1 P at 1.52 Å, 1 V at 1.93 Å, 1 Sn at 2.89 Å
O ×1 at 0.9764 0.0258 0.2843; neighbours 1 P at 1.50 Å, 1 V at 1.98 Å
O ×1 at 0.8308 0.2345 0.2191; neighbours 1 P at 1.53 Å, 1 V at 1.92 Å, 1 Sn at 2.89 Å
O ×1 at 0.3334 0.3553 0.5914; neighbours 1 P at 1.51 Å, 1 V at 1.98 Å
O ×1 at 0.6202 0.3909 0.2089; neighbours 1 P at 1.54 Å, 1 V at 1.84 Å
O ×1 at 0.6712 0.7036 0.7256; neighbours 1 P at 1.56 Å, 1 Fe at 2.11 Å, 1 Sn at 2.23 Å
O ×1 at 0.2345 0.9752 0.5905; neighbours 1 P at 1.50 Å, 1 V at 1.98 Å
O ×1 at 0.7509 0.0253 0.4028; neighbours 1 P at 1.52 Å, 1 Fe at 1.91 Å
O ×1 at 0.3384 0.3079 0.2849; neighbours 1 P at 1.50 Å, 1 V at 1.98 Å
O ×1 at 0.3624 0.6014 0.7726; neighbours 1 P at 1.56 Å, 1 V at 2.04 Å, 1 Sn at 2.26 Å
O ×1 at 0.6820 0.6500 0.4050; neighbours 1 P at 1.52 Å, 1 Fe at 1.93 Å
O ×1 at 0.1688 0.7612 0.7730; neighbours 1 P at 1.56 Å, 1 V at 2.03 Å, 1 Sn at 2.26 Å
O ×1 at 0.0213 0.9684 0.7264; neighbours 1 P at 1.56 Å, 1 Fe at 2.10 Å, 1 Sn at 2.24 Å
O ×1 at 0.0123 0.4092 0.7774; neighbours 1 P at 1.55 Å, 1 V at 2.05 Å, 1 Sn at 2.29 Å
O ×1 at 0.6159 0.2593 0.5922; neighbours 1 P at 1.50 Å, 1 V at 1.99 Å
O ×1 at 0.7580 0.0548 0.7308; neighbours 1 P at 1.55 Å, 1 Fe at 2.15 Å, 1 Sn at 2.25 Å
O ×1 at 0.7984 0.3046 0.9229; neighbours 1 P at 1.53 Å, 1 V at 1.87 Å
O ×1 at 0.6223 0.5045 0.9237; neighbours 1 P at 1.51 Å, 1 V at 1.93 Å
O ×1 at 0.4192 0.1165 0.9224; neighbours 1 P at 1.51 Å, 1 V at 1.93 Å
Volume 452.3 Å³ per formula unit, formation energy -84.90 eV per formula unit

### CeIrSb
Space group Pnma (No. 62), 12 atoms in the conventional cell
Cell: a = 7.334 Å, b = 4.568 Å, c = 7.891 Å
Ce ×4 at 0.0130 0.7500 0.1938; neighbours 6 Ir at 3.02–3.51 Å, 6 Sb at 3.18–3.33 Å, 6 Ce at 3.77–4.57 Å
Sb ×4 at 0.1767 0.7500 0.5871; neighbours 4 Ir at 2.68–2.82 Å, 6 Ce at 3.18–3.33 Å
Ir ×4 at 0.2919 0.7500 0.9120; neighbours 4 Sb at 2.68–2.82 Å, 6 Ce at 3.02–3.51 Å
Volume 66.1 Å³ per formula unit, formation energy -3.06 eV per formula unit